Relaxed crystal structures (computed, ±1.2 kcal/mol per atom)

### Mg4Si3
Space group P1 (No. 1), 14 atoms in the conventional cell
Cell: a = 6.015 Å, b = 6.896 Å, c = 7.800 Å, α = 106.79 °, β = 103.83 °, γ = 107.63 °
Mg ×1 at 0.0704 0.2383 0.7530; neighbours 6 Si at 2.59–3.11 Å, 4 Mg at 2.94–3.30 Å
Mg ×1 at 0.4436 0.0444 0.0580; neighbours 4 Si at 2.66–2.73 Å, 6 Mg at 2.95–3.49 Å
Mg ×1 at 0.9763 0.4339 0.4158; neighbours 5 Si at 2.68–2.90 Å, 5 Mg at 3.06–3.46 Å
Mg ×1 at 0.5411 0.4408 0.5513; neighbours 5 Si at 2.77–2.97 Å, 5 Mg at 3.06–3.46 Å
Mg ×1 at 0.5385 0.5981 0.1372; neighbours 5 Si at 2.66–3.03 Å, 3 Mg at 3.19–3.49 Å
Mg ×1 at 0.4122 0.9739 0.6518; neighbours 4 Si at 2.70–3.00 Å, 6 Mg at 2.93–3.46 Å
Mg ×1 at 0.1159 0.9037 0.2648; neighbours 4 Si at 2.79–2.84 Å, 5 Mg at 2.93–3.46 Å
Mg ×1 at 0.8243 0.9068 0.8881; neighbours 5 Si at 2.52–2.89 Å, 6 Mg at 2.94–3.36 Å
Si ×1 at 0.3323 0.6368 0.7934; neighbours 1 Si at 2.44 Å, 7 Mg at 2.60–2.83 Å
Si ×1 at 0.8271 0.3278 0.0098; neighbours 2 Si at 2.37–2.44 Å, 6 Mg at 2.72–3.03 Å
Si ×1 at 0.1942 0.2816 0.1764; neighbours 1 Si at 2.44 Å, 7 Mg at 2.66–3.11 Å
Si ×1 at 0.8727 0.8278 0.5171; neighbours 1 Si at 2.52 Å, 7 Mg at 2.59–2.93 Å
Si ×1 at 0.9652 0.5972 0.8834; neighbours 2 Si at 2.37–2.44 Å, 4 Mg at 2.52–2.84 Å
Si ×1 at 0.6365 0.0389 0.4000; neighbours 1 Si at 2.52 Å, 7 Mg at 2.66–2.97 Å
Volume 137.8 Å³ per formula unit, formation energy 4 kcal/mol

### Mg5Si9
Space group P1 (No. 1), 28 atoms in the conventional cell
Cell: a = 7.347 Å, b = 7.348 Å, c = 10.701 Å, α = 92.06 °, β = 102.15 °, γ = 116.88 °
Mg ×1 at 0.9696 0.3821 0.7424; neighbours 5 Si at 2.65–3.05 Å, 5 Mg at 3.05–3.26 Å
Mg ×1 at 0.0047 0.4190 0.4644; neighbours 7 Si at 2.70–2.93 Å, 5 Mg at 3.05–3.22 Å
Mg ×1 at 0.5854 0.3597 0.5143; neighbours 6 Si at 2.80–2.99 Å, 5 Mg at 3.07–3.51 Å
Mg ×1 at 0.4158 0.6322 0.3529; neighbours 4 Si at 2.77–3.09 Å, 6 Mg at 3.00–3.44 Å
Mg ×1 at 0.8067 0.9703 0.5457; neighbours 6 Si at 2.77–3.05 Å, 3 Mg at 3.06–3.20 Å
Mg ×1 at 0.2755 0.9011 0.4967; neighbours 6 Si at 2.69–3.00 Å, 3 Mg at 3.07–3.14 Å
Mg ×1 at 0.1231 0.4604 0.0373; neighbours 8 Si at 2.63–3.06 Å, 4 Mg at 3.06–3.44 Å
Mg ×1 at 0.2009 0.0510 0.9099; neighbours 8 Si at 2.81–3.13 Å, 2 Mg at 3.01–3.38 Å
Mg ×1 at 0.5238 0.3837 0.1821; neighbours 6 Si at 2.79–3.14 Å, 5 Mg at 3.00–3.51 Å
Mg ×1 at 0.4442 0.4951 0.8767; neighbours 8 Si at 2.70–3.00 Å, 4 Mg at 3.01–3.39 Å
Si ×1 at 0.2756 0.9013 0.1633; neighbours 4 Si at 2.43–2.64 Å, 3 Mg at 3.00–3.14 Å
Si ×1 at 0.6435 0.2689 0.9747; neighbours 4 Si at 2.46–2.66 Å, 4 Mg at 2.77–3.05 Å
Si ×1 at 0.8283 0.7936 0.3166; neighbours 3 Si at 2.42–2.61 Å, 3 Mg at 2.80–2.90 Å
Si ×1 at 0.2272 0.2599 0.6361; neighbours 2 Si at 2.46–2.63 Å, 5 Mg at 2.76–2.99 Å
Si ×1 at 0.1506 0.1623 0.3848; neighbours 3 Si at 2.44–2.63 Å, 3 Mg at 2.69–2.83 Å
Si ×1 at 0.7845 0.7512 0.7700; neighbours 4 Si at 2.38–2.47 Å, 3 Mg at 2.86–2.93 Å
Si ×1 at 0.8415 0.2631 0.1909; neighbours 4 Si at 2.44–2.49 Å, 3 Mg at 2.82–2.89 Å
Si ×1 at 0.3360 0.8126 0.7644; neighbours 4 Si at 2.38–2.47 Å, 4 Mg at 2.92–3.05 Å
Si ×1 at 0.7555 0.8348 0.0915; neighbours 4 Si at 2.36–2.42 Å, 1 Mg at 2.99 Å
Si ×1 at 0.9839 0.7069 0.6335; neighbours 2 Si at 2.38–2.42 Å, 5 Mg at 2.66–2.87 Å
Si ×1 at 0.8221 0.0740 0.8763; neighbours 3 Si at 2.47–2.66 Å, 3 Mg at 2.65–2.88 Å
Si ×1 at 0.0908 0.1384 0.1505; neighbours 4 Si at 2.39–2.64 Å, 3 Mg at 2.63–2.99 Å
Si ×1 at 0.0357 0.6357 0.2641; neighbours 3 Si at 2.43–2.45 Å, 4 Mg at 2.70–3.02 Å
Si ×1 at 0.5414 0.1605 0.7366; neighbours 3 Si at 2.38–2.62 Å, 3 Mg at 2.80–2.87 Å
Si ×1 at 0.8631 0.6378 0.9706; neighbours 3 Si at 2.38–2.46 Å, 3 Mg at 2.70–3.13 Å
Si ×1 at 0.4259 0.8200 0.0008; neighbours 3 Si at 2.36–2.47 Å, 3 Mg at 2.68–2.92 Å
Si ×1 at 0.4393 0.6287 0.6242; neighbours 3 Si at 2.42–2.46 Å, 6 Mg at 2.87–3.05 Å
Si ×1 at 0.6051 0.0960 0.3286; neighbours 2 Si at 2.43 Å, 5 Mg at 2.80–3.09 Å
Volume 249.0 Å³ per formula unit, formation energy 59 kcal/mol